## Crystal structures (calculated, ±0.03 eV per atom)

### MoW3Se4S4
Space group P3m1 (No. 156), 12 atoms in the conventional cell
Cell: a = 3.212 Å, c = 34.542 Å
Mo ×1 at 0.0000 0.0000 0.0978; neighbours 6 S at 2.41 Å
W ×1 at 0.0000 0.0000 0.4704; neighbours 6 Se at 2.51 Å
W ×1 at 0.3333 0.6667 0.2807; neighbours 6 Se at 2.51 Å
W ×1 at 0.3333 0.6667 0.6540; neighbours 6 S at 2.42 Å
Se ×1 at 0.0000 0.0000 0.3298; neighbours 3 W at 2.51 Å
Se ×1 at 0.3333 0.6667 0.4213; neighbours 3 W at 2.51 Å
Se ×1 at 0.3333 0.6667 0.5195; neighbours 3 W at 2.51 Å
Se ×1 at 0.0000 0.0000 0.2317; neighbours 3 W at 2.51 Å
S ×1 at 0.0000 0.0000 0.6988; neighbours 3 W at 2.42 Å
S ×1 at 0.3333 0.6667 0.0531; neighbours 3 Mo at 2.41 Å
S ×1 at 0.3333 0.6667 0.1425; neighbours 3 Mo at 2.41 Å
S ×1 at 0.0000 0.0000 0.6091; neighbours 3 W at 2.42 Å
Volume 308.7 Å³ per formula unit, formation energy -9.00 eV per formula unit

### Li6MnV3P6O24
Space group P1 (No. 1), 80 atoms in the conventional cell
Cell: a = 9.611 Å, b = 9.660 Å, c = 9.700 Å, α = 85.58 °, β = 86.16 °, γ = 87.36 °
Li: neighbours 3 to 5 O at 1.83–2.48 Å
Mn: neighbours 6 O at 1.87–2.29 Å
V: neighbours 6 O at 1.89–2.11 Å, 1 to 3 V at 2.82–2.86 Å
P: neighbours 4 O at 1.50–1.60 Å
O: neighbours 1 P at 1.50–1.60 Å, 0 to 1 Mn at 1.87–2.29 Å, 0 to 3 Li at 1.83–2.48 Å, 0 to 2 V at 1.89–2.11 Å
Volume 447.6 Å³ per formula unit, formation energy -102.76 eV per formula unit

* * *

## Crystal structure (±0.7 kcal/mol per atom)

Na2Ca4YZrSi4O15F3
Space group P-1 (No. 2), 60 atoms in the conventional cell
Cell: a = 7.355 Å, b = 10.204 Å, c = 11.029 Å, α = 89.84 °, β = 70.84 °, γ = 89.76 °
Na ×2; neighbours 3 F at 2.24–2.43 Å, 4 O at 2.40–2.93 Å
Na ×2; neighbours 2 F at 2.28–2.33 Å, 5 O at 2.42–2.91 Å
Ca ×2; neighbours 3 F at 2.28–2.31 Å, 4 O at 2.29–3.06 Å
Ca ×2; neighbours 1 F at 2.20 Å, 7 O at 2.29–2.78 Å
Ca ×2; neighbours 1 F at 2.28 Å, 5 O at 2.28–2.45 Å
Ca ×2; neighbours 1 F at 2.23 Å, 6 O at 2.28–2.78 Å
Y ×2; neighbours 5 O at 2.22–2.25 Å, 1 F at 2.27 Å
Zr ×2; neighbours 6 O at 1.92–2.30 Å
Si ×2; neighbours 4 O at 1.59–1.64 Å
Si ×2; neighbours 4 O at 1.61–1.64 Å
Si ×2; neighbours 4 O at 1.61–1.64 Å
Si ×2; neighbours 4 O at 1.60–1.64 Å
O ×2; neighbours 1 Si at 1.64 Å, 1 Zr at 2.12 Å, 2 Ca at 2.37–2.72 Å
O ×2; neighbours 1 Zr at 1.92 Å, 2 Ca at 2.28–2.32 Å, 1 Na at 2.42 Å
O ×2; neighbours 1 Si at 1.59 Å, 2 Ca at 2.28–2.33 Å, 1 Na at 2.62 Å
O ×2; neighbours 2 Si at 1.64 Å, 2 Ca at 2.78 Å
O ×2; neighbours 1 Si at 1.62 Å, 1 Zr at 2.11 Å, 1 Ca at 2.48 Å
O ×2; neighbours 1 Si at 1.62 Å, 1 Zr at 2.09 Å, 1 Ca at 2.44 Å
O ×2; neighbours 1 Si at 1.62 Å, 1 Y at 2.22 Å, 1 Ca at 2.49 Å, 1 Na at 2.52 Å
O ×2; neighbours 1 Si at 1.62 Å, 1 Y at 2.25 Å, 2 Ca at 2.41–3.06 Å
O ×2; neighbours 1 Si at 1.62 Å, 1 Zr at 2.11 Å, 1 Na at 2.40 Å, 1 Ca at 2.58 Å
O ×2; neighbours 1 Si at 1.61 Å, 1 Y at 2.23 Å, 1 Ca at 2.36 Å, 1 Na at 2.65 Å
O ×2; neighbours 1 Si at 1.62 Å, 1 Y at 2.25 Å, 2 Ca at 2.45–2.54 Å
O ×2; neighbours 1 Si at 1.61 Å, 1 Zr at 2.30 Å, 1 Ca at 2.33 Å, 1 Na at 2.66 Å
O ×2; neighbours 2 Si at 1.64 Å, 1 Ca at 2.56 Å, 1 Na at 2.91 Å
O ×2; neighbours 1 Si at 1.60 Å, 2 Ca at 2.29 Å, 1 Na at 2.51 Å
O ×2; neighbours 1 Si at 1.61 Å, 1 Y at 2.23 Å, 1 Ca at 2.41 Å, 1 Na at 2.93 Å
F ×2; neighbours 1 Y at 2.27 Å, 2 Ca at 2.29–2.31 Å, 1 Na at 2.43 Å
F ×2; neighbours 2 Ca at 2.23–2.28 Å, 2 Na at 2.24–2.38 Å
F ×2; neighbours 2 Ca at 2.20–2.28 Å, 2 Na at 2.28–2.33 Å
Volume 391.0 Å³ per formula unit, formation energy -2421 kcal/mol